Relaxed crystal structure (computed, ±5 kJ/mol per atom)

Cs6K7
Space group P1 (No. 1), 26 atoms in the conventional cell
Cell: a = 9.003 Å, b = 9.006 Å, c = 32.782 Å, α = 90.03 °, β = 90.01 °, γ = 119.97 °
Cs ×1 at 0.3331 0.6674 0.9769; neighbours 4 Cs at 5.06–5.42 Å, 12 K at 5.14–5.39 Å
Cs ×1 at 0.6670 0.3334 0.1775; neighbours 8 Cs at 4.76–5.72 Å, 6 K at 4.97 Å
Cs ×1 at 0.3334 0.6672 0.6777; neighbours 8 Cs at 4.75–5.73 Å, 6 K at 4.98 Å
Cs ×1 at 0.3330 0.6665 0.8226; neighbours 8 Cs at 4.75–5.72 Å, 6 K at 4.97 Å
Cs ×1 at 0.6654 0.3333 0.0231; neighbours 4 Cs at 5.06–5.42 Å, 12 K at 5.15–5.39 Å
Cs ×1 at 0.6677 0.3338 0.3226; neighbours 8 Cs at 4.76–5.73 Å, 6 K at 4.97–4.98 Å
Cs ×1 at 0.3317 0.6652 0.5232; neighbours 4 Cs at 5.07–5.43 Å, 12 K at 5.16–5.39 Å
Cs ×1 at 0.6664 0.3334 0.4771; neighbours 4 Cs at 5.07–5.43 Å, 12 K at 5.14–5.39 Å
Cs ×1 at 0.0000 0.0004 0.2502; neighbours 6 K at 5.18–5.21 Å, 9 Cs at 5.20–5.72 Å
Cs ×1 at 0.6670 0.3333 0.7500; neighbours 6 K at 5.18 Å, 9 Cs at 5.20–5.72 Å
Cs ×1 at 0.9999 0.9994 0.7501; neighbours 6 K at 5.20 Å, 9 Cs at 5.20–5.73 Å
Cs ×1 at 0.3335 0.6663 0.2496; neighbours 6 K at 5.17–5.20 Å, 9 Cs at 5.20–5.73 Å
K ×1 at 0.6651 0.8320 0.3871; neighbours 5 K at 4.48–4.53 Å, 7 Cs at 4.97–5.39 Å
K ×1 at 0.1673 0.3344 0.3869; neighbours 5 K at 4.48–4.53 Å, 7 Cs at 4.97–5.39 Å
K ×1 at 0.1685 0.8329 0.1128; neighbours 5 K at 4.47–4.53 Å, 7 Cs at 4.97–5.39 Å
K ×1 at 0.1676 0.3356 0.1129; neighbours 5 K at 4.47–4.53 Å, 7 Cs at 4.97–5.39 Å
K ×1 at 0.1680 0.8329 0.3869; neighbours 5 K at 4.48–4.53 Å, 7 Cs at 4.97–5.39 Å
K ×1 at 0.8320 0.6648 0.6127; neighbours 5 K at 4.48–4.54 Å, 7 Cs at 4.98–5.38 Å
K ×1 at 0.8326 0.1675 0.8873; neighbours 5 K at 4.47–4.53 Å, 7 Cs at 4.98–5.38 Å
K ×1 at 0.8325 0.1675 0.6129; neighbours 5 K at 4.48–4.54 Å, 7 Cs at 4.98–5.39 Å
K ×1 at 0.6650 0.8318 0.1128; neighbours 5 K at 4.47–4.53 Å, 7 Cs at 4.97–5.39 Å
K ×1 at 0.8317 0.6637 0.8872; neighbours 5 K at 4.47–4.54 Å, 7 Cs at 4.97–5.38 Å
K ×1 at 0.3351 0.1681 0.6131; neighbours 5 K at 4.48–4.54 Å, 7 Cs at 4.98–5.39 Å
K ×1 at 0.0004 0.0004 0.4996; neighbours 6 K at 4.52–4.54 Å, 6 Cs at 5.24–5.27 Å
K ×1 at 0.3357 0.1678 0.8870; neighbours 5 K at 4.47–4.54 Å, 7 Cs at 4.97–5.39 Å
K ×1 at 0.0003 0.0009 0.0000; neighbours 6 K at 4.52–4.54 Å, 6 Cs at 5.24–5.26 Å
Volume 1151.3 Å³ per formula unit, formation energy -1 kJ/mol